Relaxed crystal structure (calculated, ±3 kJ/mol per atom)

### LiBaB3S6
Space group Cc (No. 9), 44 atoms in the conventional cell
Cell: a = 15.071 Å, b = 8.813 Å, c = 8.059 Å, β = 117.68 °
Ba ×4 at 0.2411 0.6237 0.9751; neighbours 9 S at 3.15–3.51 Å
Li ×4 at 0.8994 0.6033 0.9306; neighbours 4 S at 2.43–2.55 Å
B ×4 at 0.7011 0.4567 0.5458; neighbours 3 S at 1.77–1.83 Å
B ×4 at 0.4817 0.4989 0.4522; neighbours 3 S at 1.79–1.82 Å
B ×4 at 0.0692 0.6825 0.5197; neighbours 3 S at 1.78–1.83 Å
S ×4 at 0.0709 0.5115 0.0807; neighbours 1 B at 1.78 Å, 1 Li at 2.43 Å, 2 Ba at 3.21–3.24 Å
S ×4 at 0.9563 0.7963 0.4395; neighbours 2 B at 1.82 Å, 1 Ba at 3.46 Å
S ×4 at 0.6012 0.4108 0.0096; neighbours 2 B at 1.82 Å, 1 Ba at 3.39 Å
S ×4 at 0.1916 0.2497 0.0553; neighbours 2 B at 1.83 Å, 2 Ba at 3.30–3.51 Å
S ×4 at 0.8168 0.5369 0.5828; neighbours 1 B at 1.77 Å, 2 Li at 2.45–2.55 Å, 1 Ba at 3.18 Å
S ×4 at 0.3779 0.6182 0.4123; neighbours 1 B at 1.79 Å, 1 Li at 2.47 Å, 2 Ba at 3.15–3.17 Å
Volume 237.0 Å³ per formula unit, formation energy -1156 kJ/mol